## Relaxed crystal structure (calculated, ±0.7 kcal/mol per atom)

K3Se2O8
Space group C2/c (No. 15), 52 atoms in the conventional cell
Cell: a = 14.574 Å, b = 5.879 Å, c = 10.000 Å, β = 103.70 °
K ×4; neighbours 10 O at 2.69–3.14 Å
K ×8; neighbours 10 O at 2.69–3.50 Å
Se ×8; neighbours 4 O at 1.62–1.71 Å
O ×8; neighbours 1 Se at 1.62 Å, 4 K at 2.69–3.22 Å
O ×8; neighbours 1 Se at 1.71 Å, 3 K at 2.75–3.14 Å
O ×8; neighbours 1 Se at 1.63 Å, 4 K at 2.74–3.14 Å
O ×8; neighbours 1 Se at 1.62 Å, 4 K at 2.69–3.50 Å
Volume 208.1 Å³ per formula unit, formation energy −410 kcal/mol

## Relaxed crystal structures (±0.03 eV/atom)

KSrSmSeO6
Space group F-43m (No. 216), 40 atoms in the conventional cell
Cell: a = 8.069 Å
K ×4 at 0.0000 0.0000 0.0000; neighbours 12 O at 2.86 Å
Sr ×4 at 0.0000 0.0000 0.5000; neighbours 12 O at 2.86 Å
Sm ×4 at 0.7500 0.7500 0.2500; neighbours 6 O at 2.24 Å
Se ×4 at 0.7500 0.7500 0.7500; neighbours 6 O at 1.79 Å
O ×24 at 0.9719 0.2500 0.2500; neighbours 1 Se at 1.79 Å, 1 Sm at 2.24 Å, 2 Sr at 2.86 Å, 2 K at 2.86 Å
Volume 131.3 Å³ per formula unit, formation energy -2.304 eV/atom

K8Sn8Se20O9
Space group R3 (No. 146), 135 atoms in the conventional cell
Cell: a = 14.103 Å, c = 21.831 Å
K ×3 at 0.3333 0.6667 0.7675; neighbours 3 O at 2.66 Å, 6 Se at 3.49–4.04 Å
K ×3 at 0.3333 0.6667 0.6064; neighbours 3 O at 2.64 Å, 3 Se at 3.39 Å
K ×9 at 0.0999 0.5046 0.1119; neighbours 1 O at 2.55 Å, 4 Se at 3.22–3.46 Å
K ×9 at 0.5757 0.8363 0.2458; neighbours 2 O at 2.78–2.94 Å, 4 Se at 3.24–3.32 Å
Sn ×9 at 0.1943 0.8319 0.9128; neighbours 3 Se at 2.58–2.60 Å
Sn ×9 at 0.4524 0.5493 0.4324; neighbours 5 Se at 2.50–3.03 Å
Sn ×3 at 0.3333 0.6667 0.9392; neighbours 4 Se at 2.41–2.55 Å
Sn ×3 at 0.3333 0.6667 0.3123; neighbours 3 O at 2.31 Å, 4 Se at 2.59–2.79 Å
Se ×9 at 0.3803 0.8478 0.8882; neighbours 2 Sn at 2.55–2.58 Å, 2 K at 3.28–3.49 Å
Se ×9 at 0.2652 0.4881 0.3907; neighbours 3 Sn at 2.50–3.03 Å, 2 K at 3.28–3.46 Å
Se ×9 at 0.7482 0.0392 0.1556; neighbours 2 Sn at 2.59 Å, 2 K at 3.32–4.04 Å
Se ×9 at 0.8748 0.3356 0.1937; neighbours 2 Sn at 2.56 Å, 2 K at 3.37–3.39 Å
Se ×9 at 0.1105 0.8206 0.0334; neighbours 2 O at 1.65 Å
Se ×9 at 0.5441 0.5754 0.3271; neighbours 1 O at 1.80 Å, 1 Sn at 2.57 Å
Se ×3 at 0.3333 0.6667 0.0495; neighbours 1 Sn at 2.41 Å, 3 K at 3.22 Å
Se ×3 at 0.3333 0.6667 0.1936; neighbours 1 Sn at 2.59 Å, 6 K at 3.24–3.42 Å
O ×9 at 0.3936 0.8465 0.2849; neighbours 1 Se at 1.80 Å, 1 Sn at 2.31 Å, 2 K at 2.78–2.94 Å
O ×9 at 0.1267 0.3465 0.0774; neighbours 1 Se at 1.65 Å, 1 K at 2.55 Å
O ×9 at 0.0820 0.1625 0.0194; neighbours 1 Se at 1.66 Å, 2 K at 2.64–2.66 Å
Volume 1253.9 Å³ per formula unit, formation energy -0.806 eV/atom